Crystal structure (calculated, from a machine-learned potential, ±0.05 eV/atom)

Ho2OsRh
Space group Fm-3m (No. 225), 16 atoms in the conventional cell
Cell: a = 6.731 Å
Ho ×8 at 0.2500 0.7500 0.2500; neighbours 4 Rh at 2.91 Å, 4 Os at 2.91 Å, 18 Ho at 3.37–4.76 Å
Os ×4 at 0.0000 0.0000 0.0000; neighbours 8 Ho at 2.91 Å, 6 Rh at 3.37 Å
Rh ×4 at 0.0000 0.0000 0.5000; neighbours 8 Ho at 2.91 Å, 6 Os at 3.37 Å
Volume 76.2 Å³ per formula unit, formation energy -0.498 eV/atom